# Reactions of solids, 0 K (computed)

Ag2O + CdCl2 = 2 AgCl + CdO   -83 ± 10 kJ/mol
Rb2Se + BaBr2 = 2 RbBr + BaSe   -130 ± 17 kJ/mol
2 AgBr + CdF2 = 2 AgF + CdBr2   180 ± 5 kJ/mol
3 CdO + 2 NdI3 = 3 CdI2 + Nd2O3   -465 ± 20 kJ/mol
2 K3N + 3 MgS = 3 K2S + Mg3N2   -888 ± 50 kJ/mol
Sr3N2 + 2 GdBr3 = 3 SrBr2 + 2 GdN   -898 ± 40 kJ/mol

* * *

4 AlCl3 + 3 HfO2 = 2 Al2O3 + 3 HfCl4   -1.76 ± 0.4 eV
4 YN + 3 ZrTe2 = 2 Y2Te3 + Zr3N4   -3.95 ± 0.6 eV
CaCl2 + SrTe = CaTe + SrCl2   -0.12 ± 0.15 eV
Ag2O + SrI2 = 2 AgI + SrO   -1.19 ± 0.1 eV
3 SrCl2 + 2 AlN = Sr3N2 + 2 AlCl3   14.86 ± 0.4 eV
La2O3 + Lu2Te3 = La2Te3 + Lu2O3   -2.56 ± 0.3 eV

* * *

3 CaBr2 + Nd2O3 = 3 CaO + 2 NdBr3
Formation energies (kcal/mol): CaBr2 -160.6; Nd2O3 -431.8; CaO -151.8; NdBr3 -201.2.
ΔE = 3×(-151.8) + 2×(-201.2) − 3×(-160.6) − 1×(-431.8) ≈ 56 ± 5 kcal/mol

ZrCl4 + HfBr4 = ZrBr4 + HfCl4
Formation energies (kcal/mol): ZrCl4 -236.2; HfBr4 -169.4; ZrBr4 -166.6; HfCl4 -239.8.
ΔE = 1×(-166.6) + 1×(-239.8) − 1×(-236.2) − 1×(-169.4) ≈ -1 ± 1.7 kcal/mol

3 BaO + Al2Se3 = 3 BaSe + Al2O3
Formation energies (kcal/mol): BaO -132.1; Al2Se3 -121.5; BaSe -110.4; Al2O3 -402.7.
ΔE = 3×(-110.4) + 1×(-402.7) − 3×(-132.1) − 1×(-121.5) ≈ -216 ± 8 kcal/mol

2 LiI + CaS = Li2S + CaI2
Formation energies (kcal/mol): LiI -65.0; CaS -113.6; Li2S -106.9; CaI2 -128.4.
ΔE = 1×(-106.9) + 1×(-128.4) − 2×(-65.0) − 1×(-113.6) ≈ 8 ± 3 kcal/mol

* * *

2 AgCl + CdTe ⟶ Ag2Te + CdCl2   -0.72 ± 0.18 eV
2 Na3N + 3 MgF2 ⟶ 6 NaF + Mg3N2   -6.96 ± 0.6 eV
Al2Se3 + 2 GdN ⟶ 2 AlN + Gd2Se3   -5.08 ± 0.3 eV